Relaxed crystal structures (calculated, from a machine-learned potential, ±6 kJ/mol per atom)

### SbN3S4
Space group P1 (No. 1), 8 atoms in the conventional cell
Cell: a = 4.865 Å, b = 5.858 Å, c = 5.970 Å, α = 73.85 °, β = 85.65 °, γ = 76.73 °
Sb ×1 at 0.2494 0.9874 0.0236
S ×1 at 0.6655 0.4373 0.6799
S ×1 at 0.0770 0.9810 0.4280
S ×1 at 0.3092 0.5422 0.0660
S ×1 at 0.6987 0.8943 0.3861
N ×1 at 0.5378 0.6028 0.8422
N ×1 at 0.6538 0.9711 0.1147
N ×1 at 0.8086 0.5839 0.4595
Volume 159.1 Å³ per formula unit, formation energy 473 kJ/mol

---

### TiMo2Re
Space group Pm (No. 6), 4 atoms in the conventional cell
Cell: a = 2.736 Å, b = 4.398 Å, c = 5.156 Å, β = 100.38 °
Ti ×1 at 0.7516 0.5000 0.0016
Re ×1 at 0.4925 0.0000 0.2473
Mo ×1 at 0.2457 0.5000 0.4987
Mo ×1 at 0.0103 0.0000 0.7524
Volume 61.0 Å³ per formula unit, formation energy -59 kJ/mol

---

### CaPrTi2O6
Space group Pmn2_1 (No. 31), 20 atoms in the conventional cell
Cell: a = 7.705 Å, b = 5.497 Å, c = 5.425 Å
Ca ×2 at 0.5000 0.7037 0.4918
Pr ×2 at 0.5000 0.2061 0.0071
Ti ×4 at 0.7494 0.7491 0.0006
O ×2 at 0.0000 0.7308 0.0752
O ×4 at 0.7098 0.4583 0.2070
O ×4 at 0.2903 0.9580 0.2943
O ×2 at 0.0000 0.2334 0.4217
Volume 114.9 Å³ per formula unit, formation energy -3371 kJ/mol

---

### MgNd2Ni2
Space group P4/mbm (No. 127), 10 atoms in the conventional cell
Cell: a = 7.529 Å, c = 3.764 Å
Nd ×4 at 0.6731 0.1731 0.5000
Mg ×2 at 0.5000 0.5000 0.0000
Ni ×4 at 0.8786 0.3786 0.0000
Volume 106.7 Å³ per formula unit, formation energy -149 kJ/mol
Same arrangement of atoms: MgTb2Pd2, Y2Cu2Cd, MgHo2Ni2, MgPr2Pd2

---

### UMn3
Space group I4/mmm (No. 139), 8 atoms in the conventional cell
Cell: a = 3.905 Å, c = 8.253 Å
U ×2 at 0.5000 0.5000 0.5000
Mn ×2 at 0.5000 0.5000 0.0000
Mn ×4 at 0.5000 0.0000 0.2500
Volume 62.9 Å³ per formula unit, formation energy 57 kJ/mol
Same arrangement of atoms: Tb3Th, CsPr3

---

### Ca2HfZrO6
Space group Fm-3m (No. 225), 40 atoms in the conventional cell
Cell: a = 8.173 Å
Ca ×8 at 0.2500 0.7500 0.7500
Hf ×4 at 0.5000 0.5000 0.0000
Zr ×4 at 0.5000 0.5000 0.5000
O ×24 at 0.2495 0.0000 0.0000
Volume 136.5 Å³ per formula unit, formation energy -3384 kJ/mol
Same arrangement of atoms: Rb2NaInF6, Cs2HgYI6, K2TlSbCl6, Na2LiCrF6

---

### HoCuGe
Space group P-6m2 (No. 187), 3 atoms in the conventional cell
Cell: a = 4.178 Å, c = 3.671 Å
Ho ×1 at 0.6667 0.3333 0.5000
Cu ×1 at 0.0000 0.0000 0.0000
Ge ×1 at 0.3333 0.6667 0.0000
Volume 55.5 Å³ per formula unit, formation energy -211 kJ/mol
Same arrangement of atoms: TmCuGe, YCuGe, ErCuSi, DyCuGe

---

### LiCoSiO4
Space group Pca2_1 (No. 29), 56 atoms in the conventional cell
Cell: a = 10.036 Å, b = 5.018 Å, c = 13.080 Å
Li ×4 at 0.0352 0.4031 0.5057
Li ×4 at 0.2094 0.0641 0.7470
Co ×4 at 0.0365 0.5801 0.7544
Co ×4 at 0.2080 0.0597 0.9994
Si ×4 at 0.0419 0.9181 0.3747
Si ×4 at 0.2157 0.5557 0.1291
O ×4 at 0.9875 0.4012 0.8720
O ×4 at 0.9673 0.0394 0.4754
O ×4 at 0.0253 0.9445 0.7741
O ×4 at 0.0569 0.4944 0.1358
O ×4 at 0.1996 0.9861 0.3792
O ×4 at 0.2282 0.3971 0.5293
O ×4 at 0.2923 0.4499 0.2306
O ×4 at 0.2456 0.8726 0.1188
Volume 82.3 Å³ per formula unit, formation energy -1508 kJ/mol

Relaxed crystal structures (±5 kJ/mol per atom)

MoWSe2S2
Space group P-3m1 (No. 164), 12 atoms in the conventional cell
Cell: a = 3.208 Å, c = 34.450 Å
Mo ×2 at 0.3333 0.6667 0.5943
W ×2 at 0.3333 0.6667 0.2219
Se ×2 at 0.3333 0.6667 0.4547
Se ×2 at 0.6667 0.3333 0.6433
S ×2 at 0.3333 0.6667 0.8231
S ×2 at 0.6667 0.3333 0.2669
Volume 153.6 Å³ per formula unit, formation energy -463 kJ/mol

NaCa2Si3O9
Space group P-1 (No. 2), 30 atoms in the conventional cell
Cell: a = 6.823 Å, b = 7.033 Å, c = 7.994 Å, α = 95.77 °, β = 102.12 °, γ = 90.53 °
Na ×2 at 0.2596 0.3420 0.5537
Ca ×2 at 0.5883 0.1519 0.8568
Ca ×2 at 0.0897 0.1421 0.8517
Si ×2 at 0.5899 0.6625 0.7776
Si ×2 at 0.0503 0.6558 0.7810
Si ×2 at 0.2632 0.8556 0.5436
O ×2 at 0.7899 0.1284 0.6579
O ×2 at 0.2929 0.0532 0.6658
O ×2 at 0.4859 0.4596 0.8034
O ×2 at 0.1656 0.4574 0.8152
O ×2 at 0.6087 0.8297 0.9308
O ×2 at 0.1066 0.8223 0.9365
O ×2 at 0.4685 0.7293 0.5943
O ×2 at 0.0864 0.7240 0.5990
O ×2 at 0.8093 0.6018 0.7403
Volume 186.5 Å³ per formula unit, formation energy -4407 kJ/mol

LuScIr2
Space group Fm-3m (No. 225), 16 atoms in the conventional cell
Cell: a = 6.526 Å
Lu ×4 at 0.0000 0.5000 0.5000
Sc ×4 at 0.0000 0.0000 0.5000
Ir ×8 at 0.2500 0.2500 0.7500
Volume 69.5 Å³ per formula unit, formation energy -367 kJ/mol

NaYSi
Space group F-43m (No. 216), 12 atoms in the conventional cell
Cell: a = 6.816 Å
Na ×4 at 0.2500 0.2500 0.7500
Y ×4 at 0.0000 0.5000 0.0000
Si ×4 at 0.7500 0.7500 0.2500
Volume 79.2 Å³ per formula unit, formation energy 53 kJ/mol

AgCrO4
Space group P2_1/c (No. 14), 24 atoms in the conventional cell
Cell: a = 5.026 Å, b = 8.850 Å, c = 7.813 Å, β = 105.79 °
Cr ×4 at 0.8987 0.5181 0.7416
Ag ×4 at 0.4762 0.7090 0.0259
O ×4 at 0.7263 0.6613 0.7834
O ×4 at 0.2745 0.6391 0.2750
O ×4 at 0.9357 0.9335 0.0243
O ×4 at 0.7961 0.0025 0.6178
Volume 83.6 Å³ per formula unit, formation energy -610 kJ/mol

Ca8Mn6Ti2O23
Space group P1 (No. 1), 39 atoms in the conventional cell
Cell: a = 7.492 Å, b = 7.506 Å, c = 7.540 Å, α = 89.88 °, β = 89.88 °, γ = 89.48 °
Ca ×1 at 0.7259 0.7178 0.2514
Ca ×1 at 0.7587 0.7598 0.7414
Ca ×1 at 0.7170 0.2506 0.2536
Ca ×1 at 0.7631 0.2718 0.7487
Ca ×1 at 0.2291 0.7261 0.2527
Ca ×1 at 0.2838 0.7528 0.7396
Ca ×1 at 0.2483 0.2473 0.2542
Ca ×1 at 0.2622 0.2815 0.7453
Ti ×1 at 0.0071 0.9935 0.9790
Ti ×1 at 0.4981 0.0024 0.0012
Mn ×1 at 0.0017 0.9988 0.5013
Mn ×1 at 0.9979 0.5013 0.0025
Mn ×1 at 0.9973 0.5014 0.4969
Mn ×1 at 0.4996 0.0015 0.4970
Mn ×1 at 0.4971 0.5022 0.9984
Mn ×1 at 0.4982 0.5009 0.4997
O ×1 at 0.0406 0.9460 0.7558
O ×1 at 0.0342 0.4696 0.2493
O ×1 at 0.9612 0.5248 0.7502
O ×1 at 0.5502 0.9803 0.2556
O ×1 at 0.4560 0.0252 0.7504
O ×1 at 0.4706 0.5304 0.2490
O ×1 at 0.5228 0.4693 0.7496
O ×1 at 0.7553 0.0424 0.9796
O ×1 at 0.7511 0.0401 0.5355
O ×1 at 0.7479 0.4628 0.0325
O ×1 at 0.7481 0.4655 0.4684
O ×1 at 0.2447 0.9728 0.0638
O ×1 at 0.2494 0.9661 0.4502
O ×1 at 0.2469 0.5440 0.9662
O ×1 at 0.2471 0.5364 0.5294
O ×1 at 0.9596 0.7529 0.0484
O ×1 at 0.9594 0.7532 0.4540
O ×1 at 0.0384 0.2506 0.9787
O ×1 at 0.0372 0.2484 0.5220
O ×1 at 0.5342 0.7504 0.9690
O ×1 at 0.5343 0.7516 0.5309
O ×1 at 0.4617 0.2561 0.0285
O ×1 at 0.4643 0.2514 0.4700
Volume 424.0 Å³ per formula unit, formation energy -10448 kJ/mol